## Reactions of solids, 0 K (computed)

BaTe + Sc2Te3 = BaSc2Te4   -6 ± 5 kcal/mol
3 CaO + 2 RuO2 = Ca3Ru2O7   -5 ± 5 kcal/mol
2 PdF2 + KF = KPd2F5   -14 ± 1.3 kcal/mol
2 BiI3 + 3 RbI = Rb3Bi2I9   -7 ± 2 kcal/mol
PtF4 + YF3 = YPtF7   -13 ± 1.5 kcal/mol
2 AsF5 + MnF2 = MnAs2F12   -21 ± 3 kcal/mol

* * *

ZrF4 + HoF3 = HoZrF7
Formation energies (eV): ZrF4 -19.89; HoF3 -17.65; HoZrF7 -37.44.
ΔE = 1×(-37.44) − 1×(-19.89) − 1×(-17.65) = 0.10 ± 0.07 eV

SnSe2 + 2 HgSe = Hg2SnSe4
Formation energies (eV): SnSe2 -1.30; HgSe -0.55; Hg2SnSe4 -2.49.
ΔE = 1×(-2.49) − 1×(-1.30) − 2×(-0.55) = -0.09 ± 0.2 eV

* * *

FeS + 2 Bi2S3 = FeBi4S7   6 ± 6 kcal/mol
XeF4 + BiF3 = BiXeF7   0 ± 1.5 kcal/mol
4 TiO2 + Rb2O = Rb2Ti4O9   -85 ± 6 kcal/mol
SiO2 + Lu2O3 = Lu2SiO5   -15 ± 3 kcal/mol
P2O5 + CrO3 = CrP2O8   -10 ± 4 kcal/mol
Sb2O5 + 3 Ho2O3 = 2 Ho3SbO7   -87 ± 8 kcal/mol

* * *

PCl5 + ICl ⟶ PICl6
Formation energies (eV): PCl5 -4.53; ICl -0.39; PICl6 -5.16.
ΔE = 1×(-5.16) − 1×(-4.53) − 1×(-0.39) = -0.24 ± 0.06 eV

FeS + 2 Tm2S3 ⟶ Tm4FeS7
Formation energies (eV): FeS -0.93; Tm2S3 -11.82; Tm4FeS7 -24.33.
ΔE = 1×(-24.33) − 1×(-0.93) − 2×(-11.82) = 0.24 ± 0.3 eV

* * *

P3N5 + NH3 -> 3 PN2H   -98 ± 40 kJ/mol
2 KBr + CeBr3 -> K2CeBr5   -26 ± 6 kJ/mol

* * *

As2O5 + Sb2O5 → 2 SbAsO5   -0.96 ± 0.2 eV
Fe2O3 + 4 Cs2O → Cs8Fe2O7   -3.82 ± 0.3 eV
4 SrO + 3 RuO2 → Sr4Ru3O10   -1.96 ± 0.3 eV
3 SnSe2 + 2 K2Se → K4Sn3Se8   -2.45 ± 0.5 eV
KF + 2 PuF4 → KPu2F9   -1.08 ± 0.09 eV
4 MnO2 + Li2O → Li2Mn4O9   -0.81 ± 0.2 eV
PbF4 + CdF2 → CdPbF6   -0.28 ± 0.06 eV
6 MnO + 5 TeO2 → Mn6Te5O16   -2.99 ± 0.8 eV
2 B2O3 + CdO → CdB4O7   -0.95 ± 0.2 eV
2 BaO + MgO → Ba2MgO3   0.25 ± 0.1 eV